Crystal structures (computed, ±0.03 eV per atom)

MgFe10O9F11
Space group P1 (No. 1), 31 atoms in the conventional cell
Cell: a = 4.768 Å, b = 4.811 Å, c = 14.879 Å, α = 90.01 °, β = 90.01 °, γ = 95.02 °
Mg ×1 at 0.5071 0.0043 0.6998; neighbours 2 F at 1.90 Å, 4 O at 2.05–2.08 Å
Fe ×1 at 0.0098 0.0084 0.9984; neighbours 2 O at 1.91–1.93 Å, 4 F at 2.03–2.05 Å
Fe ×1 at 0.0059 0.0031 0.8094; neighbours 2 O at 1.97 Å, 4 F at 2.05–2.21 Å
Fe ×1 at 0.0078 0.0076 0.5888; neighbours 2 O at 1.97–1.98 Å, 4 F at 2.06–2.19 Å
Fe ×1 at 0.9816 0.9619 0.3938; neighbours 2 O at 1.87–1.90 Å, 4 F at 2.02–2.08 Å
Fe ×1 at 0.9817 0.9615 0.2029; neighbours 2 O at 1.87–1.90 Å, 4 F at 2.01–2.07 Å
Fe ×1 at 0.5055 0.5038 0.8985; neighbours 4 O at 1.97–2.05 Å, 2 F at 2.06 Å
Fe ×1 at 0.5169 0.5082 0.5061; neighbours 3 O at 1.92–1.98 Å, 3 F at 2.09–2.14 Å
Fe ×1 at 0.5041 0.5038 0.7008; neighbours 4 O at 1.93–1.97 Å, 2 F at 2.10 Å
Fe ×1 at 0.4657 0.5557 0.2982; neighbours 3 O at 1.89–1.91 Å, 2 F at 2.07–2.11 Å
Fe ×1 at 0.5210 0.5066 0.0897; neighbours 3 O at 1.89–1.93 Å, 3 F at 2.15–2.22 Å
O ×1 at 0.1758 0.7998 0.2981; neighbours 3 Fe at 1.89 Å
O ×1 at 0.7050 0.7163 0.9963; neighbours 3 Fe at 1.89–1.97 Å
O ×1 at 0.6631 0.7480 0.7945; neighbours 3 Fe at 1.93–2.05 Å, 1 Mg at 2.05 Å
O ×1 at 0.6642 0.7481 0.6037; neighbours 3 Fe at 1.95–1.98 Å, 1 Mg at 2.07 Å
O ×1 at 0.6716 0.6950 0.4011; neighbours 3 Fe at 1.87–1.92 Å
O ×1 at 0.6763 0.6889 0.1964; neighbours 3 Fe at 1.87–1.93 Å
O ×1 at 0.3136 0.2945 0.9987; neighbours 3 Fe at 1.91–1.98 Å
O ×1 at 0.3487 0.2595 0.7947; neighbours 3 Fe at 1.93–2.04 Å, 1 Mg at 2.06 Å
O ×1 at 0.3528 0.2602 0.6025; neighbours 3 Fe at 1.97 Å, 1 Mg at 2.08 Å
F ×1 at 0.1946 0.7753 0.9048; neighbours 3 Fe at 2.04–2.06 Å
F ×1 at 0.1709 0.7624 0.6983; neighbours 1 Mg at 1.90 Å, 3 Fe at 2.10–2.20 Å
F ×1 at 0.1816 0.7635 0.4925; neighbours 3 Fe at 2.03–2.11 Å
F ×1 at 0.1902 0.8026 0.1005; neighbours 3 Fe at 2.01–2.22 Å
F ×1 at 0.2966 0.2846 0.3994; neighbours 3 Fe at 2.06–2.14 Å
F ×1 at 0.2898 0.2922 0.1990; neighbours 3 Fe at 2.07–2.17 Å
F ×1 at 0.8210 0.2353 0.9046; neighbours 3 Fe at 2.03–2.07 Å
F ×1 at 0.8164 0.2207 0.4887; neighbours 3 Fe at 2.06–2.09 Å
F ×1 at 0.8422 0.2472 0.6984; neighbours 1 Mg at 1.90 Å, 3 Fe at 2.11–2.21 Å
F ×1 at 0.8146 0.1951 0.1022; neighbours 3 Fe at 2.05–2.15 Å
F ×1 at 0.8040 0.1858 0.2976; neighbours 2 Fe at 2.01 Å
Volume 340.0 Å³ per formula unit, formation energy -65.30 eV per formula unit

---

Li3Co3FeO8
Space group C2/m (No. 12), 30 atoms in the conventional cell
Cell: a = 9.750 Å, b = 5.672 Å, c = 5.702 Å, β = 123.88 °
Li ×4 at 0.7500 0.2500 0.5000; neighbours 6 O at 2.10–2.14 Å
Li ×2 at 0.0000 0.5000 0.5000; neighbours 6 O at 2.05–2.07 Å
Fe ×2 at 0.5000 0.5000 0.0000; neighbours 6 O at 1.99 Å
Co ×4 at 0.7500 0.2500 0.0000; neighbours 6 O at 1.92 Å
Co ×2 at 0.0000 0.5000 0.0000; neighbours 6 O at 1.87–1.89 Å
O ×4 at 0.7456 0.5000 0.2245; neighbours 2 Co at 1.93 Å, 1 Fe at 1.99 Å, 3 Li at 2.07–2.10 Å
O ×4 at 0.7661 0.5000 0.7898; neighbours 3 Co at 1.89–1.92 Å, 2 Li at 2.12 Å
O ×8 at 0.9864 0.2651 0.2156; neighbours 2 Co at 1.87–1.92 Å, 1 Fe at 1.99 Å, 2 Li at 2.05–2.14 Å
Volume 130.9 Å³ per formula unit, formation energy -24.67 eV per formula unit

---

MgCuBiO5
Space group P2_1/c (No. 14), 32 atoms in the conventional cell
Cell: a = 5.258 Å, b = 10.059 Å, c = 8.367 Å, β = 105.93 °
Mg ×4 at 0.4980 0.1096 0.6437; neighbours 5 O at 1.98–2.19 Å
Cu ×4 at 0.0329 0.3776 0.4324; neighbours 5 O at 1.81–2.20 Å
Bi ×4 at 0.0509 0.9095 0.6686; neighbours 6 O at 1.98–2.23 Å
O ×4 at 0.8462 0.9651 0.8592; neighbours 2 Cu at 1.87–1.90 Å, 1 Bi at 2.23 Å
O ×4 at 0.3061 0.0395 0.8014; neighbours 1 Bi at 1.98 Å, 1 Mg at 2.00 Å, 1 Cu at 2.20 Å
O ×4 at 0.2104 0.7774 0.2256; neighbours 1 Cu at 1.86 Å, 1 Mg at 1.98 Å, 1 Bi at 2.06 Å
O ×4 at 0.7546 0.4630 0.0189; neighbours 2 Mg at 2.05–2.19 Å, 2 Bi at 2.14–2.16 Å
O ×4 at 0.7894 0.7230 0.0118; neighbours 1 Cu at 1.81 Å, 1 Mg at 2.05 Å, 1 Bi at 2.10 Å
Volume 106.4 Å³ per formula unit, formation energy -9.50 eV per formula unit


Crystal structures (±0.05 eV per atom)

Li7CoMn4O12
Space group P1 (No. 1), 24 atoms in the conventional cell
Cell: a = 2.881 Å, b = 4.977 Å, c = 14.863 Å, α = 96.88 °, β = 94.16 °, γ = 103.58 °
Li ×1 at 0.3885 0.5967 0.0994; neighbours 6 O at 1.90–2.41 Å
Li ×1 at 0.0354 0.7508 0.2610; neighbours 6 O at 1.96–2.47 Å
Li ×1 at 0.6203 0.9152 0.4012; neighbours 6 O at 1.94–2.43 Å
Li ×1 at 0.3331 0.0946 0.5777; neighbours 6 O at 1.97–2.31 Å
Li ×1 at 0.9960 0.2498 0.7451; neighbours 6 O at 2.04–2.24 Å
Li ×1 at 0.6675 0.4115 0.9156; neighbours 6 O at 2.00–2.36 Å
Li ×1 at 0.2966 0.3082 0.3266; neighbours 6 O at 1.96–2.31 Å
Mn ×1 at 0.0304 0.0087 0.0047; neighbours 6 O at 1.85–1.99 Å
Mn ×1 at 0.9776 0.5029 0.4913; neighbours 6 O at 1.75–2.08 Å
Mn ×1 at 0.6473 0.6606 0.6652; neighbours 6 O at 1.88–2.21 Å, 1 Mn at 2.82 Å
Mn ×1 at 0.3517 0.8404 0.8339; neighbours 6 O at 1.89–2.18 Å, 1 Mn at 2.82 Å
Co ×1 at 0.6627 0.1597 0.1712; neighbours 6 O at 1.83–2.04 Å
O ×1 at 0.6483 0.2593 0.0418; neighbours 2 Mn at 1.91 Å, 1 Co at 2.04 Å, 3 Li at 2.10–2.41 Å
O ×1 at 0.2749 0.4077 0.2028; neighbours 2 Co at 1.89 Å, 4 Li at 1.90–2.47 Å
O ×1 at 0.9968 0.6322 0.3872; neighbours 1 Mn at 1.75 Å, 5 Li at 1.97–2.31 Å
O ×1 at 0.6142 0.7614 0.5438; neighbours 3 Mn at 1.93–2.02 Å, 3 Li at 2.04–2.34 Å
O ×1 at 0.3547 0.9487 0.7143; neighbours 3 Mn at 1.92–2.21 Å, 3 Li at 2.04–2.24 Å
O ×1 at 0.0488 0.1207 0.8838; neighbours 3 Mn at 1.92–2.18 Å, 3 Li at 2.00–2.24 Å
O ×1 at 0.0278 0.8964 0.1191; neighbours 1 Mn at 1.85 Å, 2 Co at 1.99–2.02 Å, 3 Li at 2.01–2.31 Å
O ×1 at 0.6562 0.0291 0.2809; neighbours 1 Co at 1.83 Å, 5 Li at 1.94–2.05 Å
O ×1 at 0.3640 0.2524 0.4620; neighbours 2 Mn at 1.89 Å, 4 Li at 1.97–2.43 Å
O ×1 at 0.9583 0.3872 0.6212; neighbours 3 Mn at 1.88–2.13 Å, 3 Li at 2.04–2.08 Å
O ×1 at 0.6511 0.5573 0.7899; neighbours 3 Mn at 1.89–2.18 Å, 3 Li at 2.08–2.14 Å
O ×1 at 0.3979 0.7484 0.9602; neighbours 3 Mn at 1.94–1.99 Å, 3 Li at 2.07–2.36 Å
Volume 204.5 Å³ per formula unit, formation energy -49.09 eV per formula unit

Li5Fe2C2P2O14
Space group Pc (No. 7), 50 atoms in the conventional cell
Cell: a = 9.253 Å, b = 6.339 Å, c = 9.996 Å, β = 117.32 °
Li ×2 at 0.1056 0.4481 0.4605; neighbours 4 O at 1.90–2.07 Å
Li ×2 at 0.2895 0.3161 0.2615; neighbours 4 O at 1.90–2.06 Å
Li ×2 at 0.7432 0.7300 0.2438; neighbours 4 O at 2.02–2.13 Å
Li ×2 at 0.7222 0.2283 0.2217; neighbours 5 O at 2.03–2.41 Å
Li ×2 at 0.9288 0.9222 0.0827; neighbours 4 O at 1.90–2.42 Å
Fe ×2 at 0.3271 0.0184 0.0556; neighbours 6 O at 1.94–2.16 Å
Fe ×2 at 0.6680 0.4959 0.4398; neighbours 6 O at 2.01–2.27 Å
P ×2 at 0.4133 0.5097 0.0646; neighbours 4 O at 1.52–1.55 Å
P ×2 at 0.5812 0.9983 0.4165; neighbours 4 O at 1.52–1.55 Å
C ×2 at 0.0356 0.9846 0.3631; neighbours 3 O at 1.28 Å
C ×2 at 0.9612 0.4623 0.1530; neighbours 3 O at 1.25–1.31 Å
O ×2 at 0.0737 0.9913 0.0035; neighbours 1 C at 1.29 Å, 1 Li at 1.90 Å, 1 Fe at 2.16 Å
O ×2 at 0.0956 0.4150 0.2611; neighbours 1 C at 1.25 Å, 2 Li at 1.90–1.96 Å
O ×2 at 0.1548 0.9648 0.3321; neighbours 1 C at 1.28 Å, 1 Fe at 2.07 Å, 1 Li at 2.42 Å
O ×2 at 0.2925 0.3352 0.0575; neighbours 1 P at 1.55 Å, 1 Fe at 2.03 Å, 2 Li at 2.06 Å
O ×2 at 0.3232 0.7128 0.0669; neighbours 1 P at 1.54 Å, 1 Fe at 1.94 Å, 1 Li at 2.06 Å
O ×2 at 0.4237 0.0528 0.2762; neighbours 1 P at 1.53 Å, 1 Fe at 1.97 Å, 1 Li at 2.04 Å
O ×2 at 0.4403 0.4872 0.4253; neighbours 1 P at 1.52 Å, 1 Li at 1.93 Å, 1 Fe at 2.04 Å
O ×2 at 0.5408 0.0350 0.0497; neighbours 1 P at 1.55 Å, 1 Fe at 2.01 Å, 1 Li at 2.15 Å
O ×2 at 0.5752 0.4801 0.2045; neighbours 1 P at 1.52 Å, 2 Li at 2.05–2.13 Å, 1 Fe at 2.10 Å
O ×2 at 0.6695 0.8061 0.3985; neighbours 1 P at 1.52 Å, 1 Fe at 2.01 Å, 1 Li at 2.02 Å
O ×2 at 0.7041 0.1801 0.4523; neighbours 1 P at 1.54 Å, 2 Li at 1.99–2.41 Å, 1 Fe at 2.02 Å
O ×2 at 0.8315 0.4731 0.1734; neighbours 1 C at 1.31 Å, 2 Li at 2.03–2.08 Å, 1 Fe at 2.13 Å
O ×2 at 0.8882 0.9798 0.2592; neighbours 1 C at 1.28 Å, 3 Li at 2.00–2.11 Å
O ×2 at 0.9400 0.4963 0.5190; neighbours 1 C at 1.29 Å, 1 Li at 1.90 Å, 1 Fe at 2.27 Å
Volume 260.4 Å³ per formula unit, formation energy -54.73 eV per formula unit

DyCu6In6
Space group Immm (No. 71), 26 atoms in the conventional cell
Cell: a = 5.375 Å, b = 9.035 Å, c = 9.142 Å
Dy ×2 at 0.5000 0.0000 0.5000; neighbours 8 In at 3.05–3.16 Å, 12 Cu at 3.43–3.48 Å
In ×4 at 0.0000 0.8380 0.0000; neighbours 6 Cu at 2.77–2.84 Å, 7 In at 2.93–3.38 Å, 1 Dy at 3.05 Å
In ×4 at 0.5000 0.0000 0.8422; neighbours 6 Cu at 2.76–2.78 Å, 7 In at 2.89–3.38 Å, 1 Dy at 3.13 Å
In ×4 at 0.0000 0.0000 0.3180; neighbours 6 Cu at 2.70 Å, 5 In at 3.06–3.33 Å, 2 Dy at 3.16 Å
Cu ×8 at 0.2500 0.2500 0.2500; neighbours 4 Cu at 2.65–2.69 Å, 6 In at 2.70–2.77 Å, 2 Dy at 3.48 Å
Cu ×4 at 0.5000 0.2636 0.0000; neighbours 4 Cu at 2.65 Å, 6 In at 2.71–2.84 Å, 2 Dy at 3.43 Å
Volume 222.0 Å³ per formula unit, formation energy -3.38 eV per formula unit

TmCuPb
Space group P6_3mc (No. 186), 6 atoms in the conventional cell
Cell: a = 4.504 Å, c = 7.210 Å
Tm ×2 at 0.0000 0.0000 0.4986; neighbours 6 Cu at 2.90–3.49 Å, 6 Pb at 3.08–3.26 Å, 8 Tm at 3.61–4.50 Å
Cu ×2 at 0.3333 0.6667 0.8213; neighbours 4 Pb at 2.69–2.92 Å, 6 Tm at 2.90–3.49 Å
Pb ×2 at 0.3333 0.6667 0.2264; neighbours 4 Cu at 2.69–2.92 Å, 6 Tm at 3.08–3.26 Å
Volume 63.3 Å³ per formula unit, formation energy -1.64 eV per formula unit

K3Mg2Cl7
Space group I4/mmm (No. 139), 24 atoms in the conventional cell
Cell: a = 4.911 Å, c = 25.178 Å
K ×4 at 0.5000 0.5000 0.8179; neighbours 9 Cl at 3.06–3.49 Å
K ×2 at 0.5000 0.5000 0.0000; neighbours 12 Cl at 3.45–3.47 Å
Mg ×4 at 0.5000 0.5000 0.5996; neighbours 6 Cl at 2.44–2.51 Å
Cl ×8 at 0.5000 0.0000 0.5960; neighbours 2 Mg at 2.46 Å, 4 K at 3.27–3.45 Å
Cl ×4 at 0.5000 0.5000 0.6966; neighbours 1 Mg at 2.44 Å, 5 K at 3.06–3.49 Å
Cl ×2 at 0.0000 0.0000 0.0000; neighbours 2 Mg at 2.51 Å, 4 K at 3.47 Å
Volume 303.6 Å³ per formula unit, formation energy -27.10 eV per formula unit

Ba2Y5F19
Space group P2_1 (No. 4), 52 atoms in the conventional cell
Cell: a = 7.547 Å, b = 6.234 Å, c = 24.614 Å, β = 95.79 °
Ba ×2 at 0.2339 0.6738 0.7522; neighbours 5 F at 2.46–2.71 Å
Ba ×2 at 0.2415 0.8495 0.1763; neighbours 5 F at 2.48–2.73 Å
Y ×2 at 0.1662 0.3345 0.9730; neighbours 6 F at 2.13–2.19 Å
Y ×2 at 0.1703 0.1921 0.5392; neighbours 6 F at 2.16–2.19 Å
Y ×2 at 0.1461 0.6912 0.3238; neighbours 6 F at 2.13–2.24 Å
Y ×2 at 0.4283 0.8352 0.8972; neighbours 6 F at 2.13–2.23 Å
Y ×2 at 0.5321 0.6929 0.6018; neighbours 6 F at 2.13–2.17 Å
F ×2 at 0.0299 0.6164 0.9992; neighbours 2 Y at 2.17 Å
F ×2 at 0.0198 0.9506 0.7164; neighbours 1 Y at 2.13 Å, 1 Ba at 2.47 Å
F ×2 at 0.0457 0.2172 0.6149; neighbours 2 Y at 2.18–2.20 Å
F ×2 at 0.9779 0.4035 0.7429; neighbours 1 Y at 2.24 Å, 2 Ba at 2.56–2.73 Å
F ×2 at 0.0122 0.4529 0.4997; neighbours 2 Y at 2.18 Å
F ×2 at 0.3195 0.0572 0.9520; neighbours 2 Y at 2.15–2.17 Å
F ×2 at 0.9839 0.8404 0.1052; neighbours 1 Y at 2.13 Å, 1 Ba at 2.48 Å
F ×2 at 0.3591 0.5498 0.9421; neighbours 2 Y at 2.17 Å
F ×2 at 0.1857 0.8237 0.8443; neighbours 1 Y at 2.14 Å, 1 Ba at 2.51 Å
F ×2 at 0.3269 0.9232 0.5734; neighbours 2 Y at 2.17 Å
F ×2 at 0.3408 0.6794 0.2665; neighbours 1 Y at 2.14 Å, 1 Ba at 2.51 Å
F ×2 at 0.2616 0.9754 0.3638; neighbours 2 Y at 2.17 Å
F ×2 at 0.4376 0.6813 0.6804; neighbours 1 Y at 2.13 Å, 1 Ba at 2.46 Å
F ×2 at 0.3379 0.1811 0.4731; neighbours 2 Y at 2.16 Å
F ×2 at 0.3589 0.4279 0.5748; neighbours 2 Y at 2.17 Å
F ×2 at 0.2983 0.4664 0.3755; neighbours 2 Y at 2.15–2.17 Å
F ×2 at 0.4885 0.1288 0.1697; neighbours 1 Y at 2.23 Å, 2 Ba at 2.57–2.71 Å
F ×2 at 0.6868 0.8133 0.9457; neighbours 2 Y at 2.19 Å
F ×2 at 0.5372 0.0942 0.8546; neighbours 1 Y at 2.13 Å, 1 Ba at 2.48 Å
Volume 576.1 Å³ per formula unit, formation energy -110.79 eV per formula unit

CaNiWO6
Space group Pc (No. 7), 18 atoms in the conventional cell
Cell: a = 5.164 Å, b = 5.284 Å, c = 8.975 Å, β = 124.98 °
Ca ×2 at 0.7612 0.1986 0.2499; neighbours 10 O at 2.31–3.00 Å
Ni ×2 at 0.0029 0.2448 0.0005; neighbours 6 O at 1.85–1.89 Å
W ×2 at 0.5035 0.7292 0.0020; neighbours 6 O at 1.82–2.02 Å
O ×2 at 0.6807 0.2399 0.7531; neighbours 1 Ni at 1.86 Å, 1 W at 1.89 Å, 2 Ca at 2.36–3.00 Å
O ×2 at 0.3167 0.7445 0.7487; neighbours 1 Ni at 1.86 Å, 1 W at 1.89 Å, 2 Ca at 2.31–2.89 Å
O ×2 at 0.2528 0.0454 0.9614; neighbours 1 Ni at 1.85 Å, 1 W at 2.02 Å, 2 Ca at 2.49–2.54 Å
O ×2 at 0.7501 0.5433 0.5375; neighbours 1 W at 1.82 Å, 1 Ni at 1.89 Å, 1 Ca at 2.32 Å
O ×2 at 0.8283 0.9613 0.0344; neighbours 1 Ni at 1.86 Å, 1 W at 1.96 Å, 2 Ca at 2.49–2.52 Å
O ×2 at 0.1695 0.4615 0.4652; neighbours 1 W at 1.86 Å, 1 Ni at 1.89 Å, 1 Ca at 2.33 Å
Volume 100.3 Å³ per formula unit, formation energy -16.95 eV per formula unit

ZnH4C2O6
Space group C2/c (No. 15), 52 atoms in the conventional cell
Cell: a = 11.509 Å, b = 5.406 Å, c = 9.546 Å, β = 125.65 °
Zn ×4 at 0.5000 0.0655 0.2500; neighbours 6 O at 2.07–2.10 Å
H ×8 at 0.7357 0.6188 0.1520; neighbours 1 O at 0.98 Å
H ×8 at 0.8361 0.6507 0.3541; neighbours 1 O at 0.97 Å
C ×8 at 0.5507 0.5671 0.3503; neighbours 2 O at 1.25 Å, 1 C at 1.56 Å
O ×8 at 0.1785 0.4439 0.7418; neighbours 2 H at 0.97 Å, 1 Zn at 2.10 Å
O ×8 at 0.5875 0.3606 0.4237; neighbours 1 C at 1.25 Å, 1 Zn at 2.09 Å
O ×8 at 0.4122 0.7732 0.0768; neighbours 1 C at 1.25 Å, 1 Zn at 2.07 Å
Volume 120.7 Å³ per formula unit, formation energy -17.01 eV per formula unit